Crystal structure (calculated, ±0.03 eV per atom)

MgNb4VO12
Space group P1 (No. 1), 18 atoms in the conventional cell
Cell: a = 5.154 Å, b = 5.569 Å, c = 7.513 Å, α = 85.21 °, β = 89.26 °, γ = 89.86 °
Mg ×1; neighbours 6 O at 1.97–2.33 Å
Nb ×1; neighbours 6 O at 1.81–2.22 Å
Nb ×1; neighbours 6 O at 1.88–2.09 Å
Nb ×1; neighbours 6 O at 1.93–2.11 Å, 1 V at 2.66 Å
Nb ×1; neighbours 6 O at 1.81–2.21 Å
V ×1; neighbours 6 O at 2.04–2.11 Å, 1 Nb at 2.66 Å
O ×1; neighbours 2 Nb at 1.98–2.09 Å, 1 V at 2.11 Å, 1 Mg at 2.33 Å
O ×1; neighbours 1 Mg at 1.98 Å, 2 Nb at 1.98–2.01 Å
O ×1; neighbours 2 Nb at 1.81–2.09 Å
O ×1; neighbours 2 Nb at 1.93–2.04 Å, 1 V at 2.07 Å
O ×1; neighbours 2 Nb at 1.81–2.06 Å
O ×1; neighbours 2 Nb at 1.88–2.07 Å, 1 Mg at 2.09 Å
O ×1; neighbours 2 Nb at 1.97–2.05 Å, 1 V at 2.06 Å
O ×1; neighbours 2 Nb at 1.91–2.22 Å, 1 V at 2.04 Å
O ×1; neighbours 2 Nb at 1.95–2.11 Å, 1 V at 2.10 Å, 1 Mg at 2.29 Å
O ×1; neighbours 2 Nb at 1.89–2.21 Å, 1 Mg at 1.97 Å
O ×1; neighbours 2 Nb at 1.96–1.99 Å, 1 V at 2.06 Å
O ×1; neighbours 2 Nb at 1.94–2.02 Å, 1 Mg at 2.02 Å
Volume 214.9 Å³ per formula unit, formation energy -49.67 eV per formula unit

Crystal structures

Mg14NbVO16
Space group Pmmm (No. 47), 32 atoms in the conventional cell
Cell: a = 4.242 Å, b = 8.449 Å, c = 8.482 Å
Mg ×1 at 0.0000 0.5000 0.5000; neighbours 6 O at 2.06–2.12 Å
Mg ×1 at 0.0000 0.5000 0.0000; neighbours 6 O at 2.00–2.13 Å
Mg ×2 at 0.5000 0.0000 0.7464; neighbours 6 O at 2.09–2.15 Å
Mg ×2 at 0.5000 0.5000 0.7495; neighbours 6 O at 2.12 Å
Mg ×2 at 0.5000 0.2511 0.5000; neighbours 6 O at 2.10–2.12 Å
Mg ×2 at 0.5000 0.2544 0.0000; neighbours 6 O at 2.07–2.15 Å
Mg ×4 at 0.0000 0.2528 0.7480; neighbours 6 O at 2.09–2.14 Å
Nb ×1 at 0.0000 0.0000 0.0000; neighbours 6 O at 2.12–2.22 Å
V ×1 at 0.0000 0.0000 0.5000; neighbours 6 O at 2.06–2.16 Å
O ×2 at 0.0000 0.2557 0.5000; neighbours 5 Mg at 2.06–2.12 Å, 1 V at 2.16 Å
O ×2 at 0.0000 0.2629 0.0000; neighbours 5 Mg at 2.00–2.14 Å, 1 Nb at 2.22 Å
O ×4 at 0.5000 0.2492 0.7502; neighbours 6 Mg at 2.11–2.12 Å
O ×1 at 0.5000 0.0000 0.5000; neighbours 4 Mg at 2.09–2.12 Å, 2 V at 2.12 Å
O ×1 at 0.5000 0.0000 0.0000; neighbours 2 Nb at 2.12 Å, 4 Mg at 2.15 Å
O ×1 at 0.5000 0.5000 0.5000; neighbours 6 Mg at 2.10–2.12 Å
O ×1 at 0.5000 0.5000 0.0000; neighbours 6 Mg at 2.07–2.13 Å
O ×2 at 0.0000 0.0000 0.7426; neighbours 1 V at 2.06 Å, 4 Mg at 2.12 Å, 1 Nb at 2.18 Å
O ×2 at 0.0000 0.5000 0.7486; neighbours 6 Mg at 2.09–2.13 Å
Volume 304.0 Å³ per formula unit, formation energy -92.51 eV per formula unit

Mg6NbVO8
Space group Amm2 (No. 38), 32 atoms in the conventional cell
Cell: a = 8.535 Å, b = 6.067 Å, c = 5.927 Å
Mg ×2 at 0.0000 0.0000 0.9982; neighbours 6 O at 2.09–2.12 Å
Mg ×2 at 0.0000 0.0000 0.5015; neighbours 6 O at 2.04–2.12 Å
Mg ×8 at 0.7545 0.7539 0.2503; neighbours 6 O at 2.10–2.18 Å
Nb ×2 at 0.5000 0.0000 0.5353; neighbours 6 O at 2.13–2.23 Å, 1 V at 2.52 Å
V ×2 at 0.5000 0.0000 0.9607; neighbours 6 O at 2.09–2.19 Å, 1 Nb at 2.52 Å
O ×4 at 0.7548 0.0000 0.9981; neighbours 5 Mg at 2.09–2.13 Å, 1 V at 2.19 Å
O ×4 at 0.7607 0.0000 0.5010; neighbours 5 Mg at 2.04–2.13 Å, 1 Nb at 2.23 Å
O ×4 at 0.5000 0.7791 0.2531; neighbours 2 V at 2.09–2.19 Å, 2 Nb at 2.13 Å, 2 Mg at 2.18 Å
O ×4 at 0.0000 0.7516 0.2498; neighbours 6 Mg at 2.10–2.12 Å
Volume 153.4 Å³ per formula unit, formation energy -43.28 eV per formula unit

MgNb4VO12
Space group P1 (No. 1), 18 atoms in the conventional cell
Cell: a = 5.109 Å, b = 5.492 Å, c = 7.659 Å, α = 84.00 °, β = 89.72 °, γ = 89.80 °
Mg ×1 at 0.4936 0.0702 0.2769; neighbours 6 O at 1.98–2.22 Å
Nb ×1 at 0.9996 0.0123 0.9879; neighbours 6 O at 1.79–2.20 Å
Nb ×1 at 0.5064 0.4754 0.5111; neighbours 6 O at 1.79–2.27 Å
Nb ×1 at 0.0010 0.9766 0.5153; neighbours 6 O at 1.80–2.29 Å, 1 V at 2.90 Å
Nb ×1 at 0.5009 0.5127 0.9876; neighbours 6 O at 1.79–2.19 Å
V ×1 at 0.0024 0.5839 0.2904; neighbours 6 O at 2.04–2.14 Å, 1 Nb at 2.90 Å
O ×1 at 0.6937 0.7757 0.4085; neighbours 2 Nb at 2.00–2.14 Å, 1 Mg at 2.08 Å, 1 V at 2.14 Å
O ×1 at 0.8846 0.9669 0.7377; neighbours 2 Nb at 1.80–2.05 Å
O ×1 at 0.6861 0.1547 0.0545; neighbours 2 Nb at 1.87–2.19 Å, 1 Mg at 1.98 Å
O ×1 at 0.8026 0.2667 0.4098; neighbours 2 Nb at 1.99–2.09 Å, 1 V at 2.14 Å, 1 Mg at 2.22 Å
O ×1 at 0.1952 0.2795 0.9311; neighbours 2 Nb at 1.79–2.10 Å
O ×1 at 0.6155 0.4655 0.7339; neighbours 2 Nb at 1.79–2.07 Å
O ×1 at 0.3697 0.4455 0.2319; neighbours 2 Nb at 1.98–2.27 Å, 1 V at 2.09 Å, 1 Mg at 2.15 Å
O ×1 at 0.8150 0.6533 0.0555; neighbours 2 Nb at 1.88–2.20 Å, 1 V at 2.04 Å
O ×1 at 0.1778 0.6430 0.5280; neighbours 2 Nb at 1.92–2.03 Å, 1 V at 2.09 Å
O ×1 at 0.3078 0.7814 0.9271; neighbours 2 Nb at 1.79–2.10 Å
O ×1 at 0.1339 0.9411 0.2326; neighbours 2 Nb at 2.00–2.29 Å, 1 Mg at 2.01 Å, 1 V at 2.08 Å
O ×1 at 0.3201 0.1459 0.5212; neighbours 2 Nb at 1.88–2.04 Å, 1 Mg at 2.15 Å
Volume 213.7 Å³ per formula unit, formation energy -50.36 eV per formula unit